## Crystal structure (computed, machine-learned potential, ±0.03 eV/atom)

LiCo3NbP6O24
Space group P1 (No. 1), 35 atoms in the conventional cell
Cell: a = 8.496 Å, b = 8.507 Å, c = 8.530 Å, α = 60.21 °, β = 60.77 °, γ = 61.07 °
Li ×1 at 0.4828 0.5231 0.4902
Nb ×1 at 0.1360 0.1293 0.1383
Co ×1 at 0.8668 0.8604 0.8454
Co ×1 at 0.6426 0.6516 0.6482
Co ×1 at 0.3581 0.3538 0.3716
P ×1 at 0.2534 0.9519 0.5471
P ×1 at 0.9654 0.5312 0.2598
P ×1 at 0.4764 0.7394 0.0467
P ×1 at 0.5333 0.2599 0.9685
P ×1 at 0.0429 0.4693 0.7421
P ×1 at 0.7368 0.0492 0.4681
O ×1 at 0.9987 0.6195 0.8174
O ×1 at 0.6879 0.8857 0.4973
O ×1 at 0.5020 0.6911 0.8850
O ×1 at 0.0887 0.9246 0.7388
O ×1 at 0.8800 0.4999 0.6909
O ×1 at 0.4173 0.7640 0.5595
O ×1 at 0.9194 0.7365 0.1093
O ×1 at 0.6302 0.8160 0.9977
O ×1 at 0.7675 0.5599 0.4104
O ×1 at 0.2822 0.9041 0.0725
O ×1 at 0.5614 0.4122 0.7693
O ×1 at 0.4626 0.5775 0.2360
O ×1 at 0.7355 0.1113 0.9207
O ×1 at 0.2305 0.4612 0.5790
O ×1 at 0.0720 0.2739 0.9073
O ×1 at 0.1275 0.5069 0.3037
O ×1 at 0.5749 0.2352 0.4605
O ×1 at 0.8115 0.0056 0.6193
O ×1 at 0.9010 0.0755 0.2742
O ×1 at 0.5080 0.3030 0.1303
O ×1 at 0.3004 0.1195 0.5136
O ×1 at 0.0082 0.3742 0.1944
O ×1 at 0.3758 0.1927 0.0114
O ×1 at 0.1906 0.9993 0.3823
Volume 442.7 Å³ per formula unit, formation energy -1.994 eV/atom